Crystal structures (computed, from a machine-learned potential, ±0.03 eV/atom)

### Ti3N2O3
Space group Cm (No. 8), 32 atoms in the conventional cell
Cell: a = 9.762 Å, b = 3.787 Å, c = 9.829 Å, β = 90.70 °
Ti ×2 at 0.6919 0.5000 0.2482; neighbours 4 O at 1.90–2.09 Å, 2 N at 1.96–2.03 Å
Ti ×2 at 0.6442 0.5000 0.9449; neighbours 3 O at 1.95–2.16 Å, 3 N at 1.96–2.04 Å
Ti ×2 at 0.6352 0.5000 0.5549; neighbours 3 O at 1.88–2.22 Å, 3 N at 1.91–1.99 Å, 1 Ti at 2.85 Å
Ti ×2 at 0.7988 0.0000 0.7475; neighbours 4 O at 1.96–2.00 Å, 2 N at 1.96–2.02 Å
Ti ×2 at 0.8561 0.0000 0.0504; neighbours 3 O at 1.91–2.27 Å, 3 N at 1.97–2.02 Å
Ti ×2 at 0.8646 0.0000 0.4423; neighbours 2 N at 1.86–2.14 Å, 4 O at 1.96–2.11 Å, 1 Ti at 2.85 Å
N ×2 at 0.8066 0.5000 0.0773; neighbours 4 Ti at 1.97–2.04 Å
N ×2 at 0.5447 0.5000 0.3815; neighbours 3 Ti at 1.86–1.96 Å
N ×2 at 0.6937 0.0000 0.5761; neighbours 4 Ti at 1.96–2.14 Å
N ×2 at 0.6925 0.0000 0.9224; neighbours 4 Ti at 1.96–2.02 Å
O ×2 at 0.8135 0.5000 0.4243; neighbours 4 Ti at 1.97–2.17 Å
O ×2 at 0.7482 0.5000 0.7528; neighbours 4 Ti at 1.96–2.22 Å
O ×2 at 0.5467 0.5000 0.1170; neighbours 3 Ti at 1.90–1.96 Å
O ×2 at 0.7538 0.0000 0.2565; neighbours 4 Ti at 1.99–2.27 Å
O ×2 at 0.9540 0.0000 0.8830; neighbours 3 Ti at 1.91–2.00 Å
O ×2 at 0.9552 0.0000 0.6210; neighbours 3 Ti at 1.88–1.98 Å
Volume 90.8 Å³ per formula unit, formation energy -2.443 eV/atom

### Ti2N2O
Space group C2/m (No. 12), 40 atoms in the conventional cell
Cell: a = 9.777 Å, b = 2.965 Å, c = 15.597 Å, β = 105.38 °
Ti ×4 at 0.2481 0.0000 0.9160; neighbours 5 O at 1.92–2.04 Å, 1 N at 1.98 Å
Ti ×4 at 0.0080 0.0000 0.6693; neighbours 6 N at 2.03–2.07 Å
Ti ×4 at 0.7660 0.0000 0.4236; neighbours 6 N at 1.95–2.20 Å, 2 Ti at 2.89 Å
Ti ×4 at 0.2811 0.5000 0.7611; neighbours 1 O at 1.88 Å, 5 N at 1.99–2.19 Å
N ×4 at 0.1609 0.0000 0.7861; neighbours 4 Ti at 1.98–2.03 Å
N ×4 at 0.8547 0.0000 0.5511; neighbours 4 Ti at 1.95–2.04 Å
N ×4 at 0.1106 0.5000 0.2924; neighbours 5 Ti at 2.07–2.20 Å
N ×4 at 0.8734 0.5000 0.3693; neighbours 5 Ti at 2.07–2.19 Å
O ×4 at 0.8493 0.5000 0.0482; neighbours 3 Ti at 1.92–2.04 Å
O ×4 at 0.3641 0.5000 0.8848; neighbours 3 Ti at 1.88–2.00 Å
Volume 54.5 Å³ per formula unit, formation energy -1.920 eV/atom

### Ti17N6O24
Space group C2 (No. 5), 94 atoms in the conventional cell
Cell: a = 11.368 Å, b = 9.530 Å, c = 10.582 Å, β = 111.00 °
Ti ×4 at 0.1049 0.6076 0.8264; neighbours 5 O at 1.86–2.13 Å, 1 N at 1.89 Å
Ti ×4 at 0.0594 0.8889 0.6787; neighbours 5 O at 1.85–2.10 Å, 1 N at 1.97 Å
Ti ×4 at 0.3360 0.4471 0.9998; neighbours 4 O at 1.93–2.14 Å, 2 N at 1.94–1.98 Å
Ti ×2 at 0.0000 0.5532 0.5000; neighbours 4 O at 1.92–2.16 Å, 2 N at 2.00 Å
Ti ×4 at 0.7799 0.6080 0.8265; neighbours 5 O at 1.86–2.13 Å, 1 N at 1.89 Å
Ti ×4 at 0.7743 0.3885 0.3231; neighbours 5 O at 1.84–2.11 Å, 1 N at 1.97 Å
Ti ×4 at 0.3324 0.5509 0.4988; neighbours 4 O at 1.92–2.15 Å, 2 N at 2.02 Å
Ti ×4 at 0.9392 0.1188 0.8177; neighbours 5 O at 1.73–2.24 Å, 1 N at 2.04 Å, 1 Ti at 2.88 Å
Ti ×4 at 0.1035 0.3906 0.3108; neighbours 5 O at 1.90–2.05 Å, 1 N at 2.04 Å, 1 Ti at 2.88 Å
N ×2 at 0.0000 0.9803 0.5000; neighbours 4 Ti at 1.97–2.02 Å
N ×4 at 0.8209 0.5265 0.0001; neighbours 3 Ti at 1.89–1.94 Å
N ×4 at 0.8351 0.4804 0.5012; neighbours 4 Ti at 1.97–2.04 Å
N ×2 at 0.0000 0.0189 0.0000; neighbours 4 Ti at 1.98–2.04 Å
O ×4 at 0.1202 0.7978 0.8682; neighbours 3 Ti at 1.86–2.06 Å
O ×4 at 0.0675 0.5740 0.2029; neighbours 3 Ti at 1.90–2.05 Å
O ×4 at 0.3971 0.5596 0.1874; neighbours 4 Ti at 1.96–2.14 Å
O ×4 at 0.9486 0.7019 0.3691; neighbours 3 Ti at 1.85–2.13 Å
O ×4 at 0.2917 0.2978 0.8684; neighbours 3 Ti at 1.86–2.08 Å
O ×4 at 0.2723 0.5596 0.8130; neighbours 4 Ti at 1.96–2.13 Å
O ×4 at 0.2702 0.4365 0.3114; neighbours 4 Ti at 1.94–2.15 Å
O ×4 at 0.3931 0.4315 0.6806; neighbours 4 Ti at 1.93–2.24 Å
O ×4 at 0.2966 0.7011 0.3682; neighbours 3 Ti at 1.84–2.12 Å
O ×4 at 0.0450 0.2950 0.1389; neighbours 2 Ti at 1.73–1.93 Å
O ×4 at 0.1253 0.2009 0.3716; neighbours 3 Ti at 1.90–2.03 Å
O ×4 at 0.0630 0.4376 0.6879; neighbours 4 Ti at 1.95–2.16 Å
Volume 535.2 Å³ per formula unit, formation energy -2.838 eV/atom

### Ti3N2O3
Space group Cm (No. 8), 32 atoms in the conventional cell
Cell: a = 9.652 Å, b = 3.825 Å, c = 9.779 Å, β = 90.53 °
Ti ×2 at 0.1455 0.0000 0.5654; neighbours 4 O at 1.93–2.08 Å, 2 N at 1.96–2.05 Å
Ti ×2 at 0.1475 0.0000 0.9402; neighbours 2 O at 1.95–1.99 Å, 4 N at 1.97–2.10 Å
Ti ×2 at 0.2003 0.0000 0.2483; neighbours 4 O at 1.94–1.99 Å, 2 N at 1.98–2.02 Å
Ti ×2 at 0.3005 0.5000 0.7567; neighbours 3 O at 1.91–2.13 Å, 3 N at 1.97–2.01 Å
Ti ×2 at 0.3592 0.5000 0.0565; neighbours 3 O at 1.91–2.17 Å, 3 N at 1.98–2.03 Å
Ti ×2 at 0.3647 0.5000 0.4392; neighbours 4 O at 1.82–2.17 Å, 2 N at 2.00 Å
N ×2 at 0.3053 0.0000 0.4281; neighbours 4 Ti at 2.00–2.05 Å
N ×2 at 0.3116 0.0000 0.0792; neighbours 4 Ti at 1.98–2.08 Å
N ×2 at 0.2378 0.0000 0.7452; neighbours 4 Ti at 1.96–2.10 Å
N ×2 at 0.1935 0.5000 0.9272; neighbours 4 Ti at 1.97–2.03 Å
O ×2 at 0.0477 0.0000 0.1179; neighbours 3 Ti at 1.91–1.99 Å
O ×2 at 0.0419 0.0000 0.3777; neighbours 3 Ti at 1.82–2.08 Å
O ×2 at 0.4523 0.5000 0.6154; neighbours 3 Ti at 1.91–2.02 Å
O ×2 at 0.4543 0.5000 0.8815; neighbours 3 Ti at 1.91–1.95 Å
O ×2 at 0.1844 0.5000 0.5704; neighbours 4 Ti at 1.95–2.17 Å
O ×2 at 0.2537 0.5000 0.2510; neighbours 4 Ti at 1.98–2.17 Å
Volume 90.3 Å³ per formula unit, formation energy -2.470 eV/atom

### Ti3N2O3
Space group Cmcm (No. 63), 32 atoms in the conventional cell
Cell: a = 3.821 Å, b = 9.702 Å, c = 9.769 Å
Ti ×4 at 0.0000 0.1988 0.2500; neighbours 4 O at 1.97 Å, 2 N at 2.00 Å
Ti ×8 at 0.0000 0.1439 0.9465; neighbours 3 O at 1.93–2.17 Å, 3 N at 1.98–2.04 Å
N ×8 at 0.0000 0.3080 0.4233; neighbours 4 Ti at 1.98–2.04 Å
O ×4 at 0.0000 0.2481 0.7500; neighbours 4 Ti at 1.98–2.17 Å
O ×8 at 0.0000 0.0452 0.1183; neighbours 3 Ti at 1.93–1.97 Å
Volume 90.5 Å³ per formula unit, formation energy -2.466 eV/atom

### Ti2N2O
Space group P1 (No. 1), 40 atoms in the conventional cell
Cell: a = 8.134 Å, b = 8.139 Å, c = 8.148 Å, α = 109.60 °, β = 109.42 °, γ = 109.32 °
Ti ×1 at 0.7849 0.2464 0.0423; neighbours 4 N at 1.96–2.05 Å, 2 O at 2.05–2.08 Å
Ti ×1 at 0.9910 0.9902 0.0011; neighbours 4 N at 1.95–2.08 Å, 2 O at 2.08–2.11 Å
Ti ×1 at 0.4859 0.9917 0.4978; neighbours 4 N at 1.93–2.09 Å, 2 O at 2.06–2.12 Å
Ti ×1 at 0.4922 0.4866 0.9895; neighbours 4 N at 1.94–2.06 Å, 2 O at 2.09–2.12 Å
Ti ×1 at 0.5399 0.2908 0.2434; neighbours 3 O at 1.96–2.04 Å, 3 N at 2.00–2.02 Å
Ti ×1 at 0.9538 0.2042 0.7508; neighbours 2 O at 2.01–2.03 Å, 4 N at 2.01–2.04 Å
Ti ×1 at 0.7516 0.4520 0.7140; neighbours 4 N at 1.93–2.05 Å, 2 O at 2.05–2.13 Å
Ti ×1 at 0.7575 0.9719 0.2060; neighbours 3 N at 1.92–1.98 Å, 3 O at 2.06–2.13 Å
Ti ×1 at 0.2920 0.2567 0.5495; neighbours 5 N at 2.00–2.07 Å, 1 O at 2.11 Å
Ti ×1 at 0.7100 0.7528 0.4634; neighbours 3 N at 1.97–2.07 Å, 3 O at 2.00–2.04 Å
Ti ×1 at 0.2448 0.0395 0.7859; neighbours 5 N at 1.99–2.08 Å, 1 O at 2.09 Å
Ti ×1 at 0.2648 0.5478 0.2951; neighbours 4 N at 1.92–2.05 Å, 2 O at 2.06–2.15 Å
Ti ×1 at 0.0163 0.5064 0.5115; neighbours 4 N at 1.94–2.11 Å, 2 O at 2.08–2.11 Å
Ti ×1 at 0.0433 0.7944 0.2496; neighbours 2 O at 2.01 Å, 4 N at 2.03 Å
Ti ×1 at 0.4573 0.7063 0.7458; neighbours 5 N at 2.00–2.04 Å, 1 O at 2.08 Å
Ti ×1 at 0.1988 0.7377 0.9520; neighbours 4 N at 1.95–2.04 Å, 2 O at 2.05–2.14 Å
N ×1 at 0.7638 0.2248 0.2754; neighbours 4 Ti at 1.92–2.11 Å
N ×1 at 0.4512 0.4895 0.2266; neighbours 4 Ti at 1.92–2.07 Å
N ×1 at 0.0381 0.0488 0.2732; neighbours 4 Ti at 1.97–2.06 Å
N ×1 at 0.7274 0.2381 0.7742; neighbours 4 Ti at 1.93–2.09 Å
N ×1 at 0.9597 0.9501 0.7237; neighbours 4 Ti at 1.97–2.08 Å
N ×1 at 0.2238 0.4505 0.4869; neighbours 4 Ti at 1.94–2.05 Å
N ×1 at 0.5408 0.2662 0.9912; neighbours 4 Ti at 1.96–2.08 Å
N ×1 at 0.2760 0.7663 0.2252; neighbours 4 Ti at 1.97–2.04 Å
N ×1 at 0.9519 0.7266 0.9588; neighbours 4 Ti at 1.95–2.04 Å
N ×1 at 0.5495 0.5080 0.7753; neighbours 4 Ti at 2.00–2.04 Å
N ×1 at 0.5139 0.7784 0.5514; neighbours 4 Ti at 1.99–2.01 Å
N ×1 at 0.2252 0.2799 0.7679; neighbours 4 Ti at 1.94–2.06 Å
N ×1 at 0.0124 0.4601 0.7339; neighbours 4 Ti at 1.95–2.05 Å
N ×1 at 0.7275 0.9626 0.9509; neighbours 4 Ti at 1.96–2.04 Å
N ×1 at 0.2659 0.9910 0.5398; neighbours 4 Ti at 1.93–2.07 Å
N ×1 at 0.2347 0.7747 0.7279; neighbours 4 Ti at 1.95–2.04 Å
O ×1 at 0.7351 0.0065 0.4595; neighbours 4 Ti at 2.02–2.12 Å
O ×1 at 0.2773 0.0462 0.0538; neighbours 4 Ti at 1.96–2.14 Å
O ×1 at 0.9886 0.5404 0.2631; neighbours 4 Ti at 2.01–2.15 Å
O ×1 at 0.7755 0.7286 0.2387; neighbours 4 Ti at 2.03–2.13 Å
O ×1 at 0.4939 0.2258 0.4488; neighbours 4 Ti at 2.03–2.11 Å
O ×1 at 0.0477 0.2764 0.0392; neighbours 4 Ti at 2.01–2.11 Å
O ×1 at 0.7710 0.5465 0.5042; neighbours 4 Ti at 2.00–2.13 Å
O ×1 at 0.4651 0.7386 0.0125; neighbours 4 Ti at 2.05–2.09 Å
Volume 52.0 Å³ per formula unit, formation energy -1.957 eV/atom

### Ti2N2O
Space group P1 (No. 1), 40 atoms in the conventional cell
Cell: a = 8.139 Å, b = 8.140 Å, c = 8.142 Å, α = 109.42 °, β = 109.40 °, γ = 109.53 °
Ti ×1 at 0.7528 0.7931 0.0433; neighbours 2 O at 1.99–2.03 Å, 4 N at 2.00–2.05 Å
Ti ×1 at 0.5114 0.0013 0.0093; neighbours 4 N at 1.95–2.05 Å, 2 O at 2.06–2.10 Å
Ti ×1 at 0.0358 0.2387 0.2828; neighbours 4 N at 1.95–2.06 Å, 2 O at 2.03–2.11 Å
Ti ×1 at 0.4653 0.7618 0.2170; neighbours 3 N at 1.94–2.07 Å, 3 O at 1.99–2.11 Å
Ti ×1 at 0.2150 0.4691 0.7602; neighbours 3 N at 1.93–2.04 Å, 3 O at 2.01–2.12 Å
Ti ×1 at 0.7083 0.9569 0.7429; neighbours 4 N at 1.97–2.09 Å, 2 O at 2.06–2.07 Å
Ti ×1 at 0.0131 0.0066 0.5173; neighbours 4 N at 1.93–2.11 Å, 2 O at 2.08–2.13 Å
Ti ×1 at 0.9804 0.4888 0.9848; neighbours 4 N at 1.92–2.06 Å, 2 O at 2.11–2.13 Å
Ti ×1 at 0.7441 0.2908 0.5399; neighbours 5 N at 2.00–2.09 Å, 1 O at 2.05 Å
Ti ×1 at 0.5015 0.4925 0.4904; neighbours 4 N at 1.93–2.07 Å, 2 O at 2.07–2.12 Å
Ti ×1 at 0.2425 0.6997 0.4496; neighbours 3 N at 1.96–2.05 Å, 3 O at 2.01–2.06 Å
Ti ×1 at 0.7954 0.5355 0.2461; neighbours 5 N at 1.96–2.09 Å, 1 O at 2.12 Å
Ti ×1 at 0.2896 0.0509 0.2578; neighbours 4 N at 1.95–2.13 Å, 2 O at 2.07 Å
Ti ×1 at 0.5413 0.2545 0.7981; neighbours 5 N at 2.01–2.07 Å, 1 O at 2.08 Å
Ti ×1 at 0.9591 0.7431 0.6978; neighbours 4 N at 1.97–2.07 Å, 2 O at 2.06–2.12 Å
Ti ×1 at 0.2532 0.2090 0.9603; neighbours 4 N at 2.00–2.06 Å, 2 O at 2.02 Å
N ×1 at 0.4591 0.7236 0.9499; neighbours 4 Ti at 1.93–2.07 Å
N ×1 at 0.0135 0.5514 0.7757; neighbours 4 Ti at 1.99–2.09 Å
N ×1 at 0.5087 0.7375 0.4616; neighbours 4 Ti at 1.99–2.07 Å
N ×1 at 0.0388 0.9874 0.2633; neighbours 4 Ti at 1.95–2.11 Å
N ×1 at 0.0544 0.7783 0.5119; neighbours 4 Ti at 1.97–2.09 Å
N ×1 at 0.7645 0.5405 0.9885; neighbours 4 Ti at 1.95–2.04 Å
N ×1 at 0.2652 0.2772 0.2257; neighbours 4 Ti at 1.97–2.02 Å
N ×1 at 0.5509 0.0365 0.2751; neighbours 4 Ti at 1.94–2.13 Å
N ×1 at 0.7732 0.2242 0.7660; neighbours 4 Ti at 1.92–2.07 Å
N ×1 at 0.9590 0.0066 0.7341; neighbours 4 Ti at 1.96–2.07 Å
N ×1 at 0.9921 0.4539 0.2272; neighbours 4 Ti at 1.96–2.06 Å
N ×1 at 0.4872 0.2643 0.5376; neighbours 4 Ti at 1.96–2.05 Å
N ×1 at 0.2732 0.2384 0.7257; neighbours 4 Ti at 1.93–2.05 Å
N ×1 at 0.7745 0.0505 0.0399; neighbours 4 Ti at 1.95–2.09 Å
N ×1 at 0.7239 0.4934 0.4522; neighbours 4 Ti at 1.93–2.04 Å
N ×1 at 0.5377 0.2725 0.0488; neighbours 4 Ti at 2.00–2.05 Å
O ×1 at 0.2705 0.5091 0.5491; neighbours 4 Ti at 2.01–2.12 Å
O ×1 at 0.2256 0.9533 0.9618; neighbours 4 Ti at 2.02–2.10 Å
O ×1 at 0.7249 0.7677 0.2734; neighbours 4 Ti at 1.99–2.13 Å
O ×1 at 0.2268 0.7723 0.2335; neighbours 4 Ti at 2.01–2.13 Å
O ×1 at 0.9521 0.2270 0.4893; neighbours 4 Ti at 2.03–2.12 Å
O ×1 at 0.7320 0.7245 0.7756; neighbours 4 Ti at 1.99–2.12 Å
O ×1 at 0.2351 0.4609 0.0106; neighbours 4 Ti at 2.02–2.11 Å
O ×1 at 0.4483 0.9564 0.7259; neighbours 4 Ti at 2.06–2.08 Å
Volume 52.0 Å³ per formula unit, formation energy -1.953 eV/atom

### Ti2N2O
Space group P1 (No. 1), 40 atoms in the conventional cell
Cell: a = 8.129 Å, b = 8.144 Å, c = 8.151 Å, α = 109.50 °, β = 109.48 °, γ = 109.35 °
Ti ×1 at 0.3008 0.0556 0.2677; neighbours 3 N at 1.90–2.04 Å, 3 O at 1.98–2.16 Å
Ti ×1 at 0.4981 0.5041 0.5005; neighbours 4 N at 1.97–2.08 Å, 2 O at 1.98–2.05 Å
Ti ×1 at 0.2533 0.2124 0.9674; neighbours 4 N at 1.95–2.07 Å, 2 O at 2.05–2.11 Å
Ti ×1 at 0.7630 0.2971 0.5506; neighbours 3 N at 1.94–2.11 Å, 3 O at 1.99–2.09 Å
Ti ×1 at 0.5345 0.2409 0.7873; neighbours 3 N at 1.94–2.05 Å, 3 O at 1.97–2.08 Å
Ti ×1 at 0.0359 0.2488 0.2892; neighbours 4 N at 1.97–2.05 Å, 2 O at 2.06 Å
Ti ×1 at 0.5079 0.0027 0.9901; neighbours 4 N at 1.94–2.04 Å, 2 O at 2.10 Å
Ti ×1 at 0.9870 0.9856 0.4983; neighbours 4 N at 1.94–2.10 Å, 2 O at 2.08–2.11 Å
Ti ×1 at 0.0163 0.5105 0.0138; neighbours 4 N at 1.92–2.06 Å, 2 O at 2.08–2.13 Å
Ti ×1 at 0.7895 0.5402 0.2463; neighbours 4 N at 1.99–2.08 Å, 2 O at 2.02 Å
Ti ×1 at 0.2038 0.4627 0.7545; neighbours 4 N at 1.97–2.07 Å, 2 O at 2.04–2.09 Å
Ti ×1 at 0.4573 0.7464 0.2039; neighbours 5 N at 2.01–2.08 Å, 1 O at 2.07 Å
Ti ×1 at 0.9641 0.7543 0.7112; neighbours 2 O at 1.96–2.08 Å, 4 N at 1.99–2.06 Å
Ti ×1 at 0.2476 0.7108 0.4514; neighbours 5 N at 1.98–2.05 Å, 1 O at 2.11 Å
Ti ×1 at 0.7384 0.7903 0.0329; neighbours 4 N at 1.95–2.07 Å, 2 O at 2.07–2.14 Å
Ti ×1 at 0.7108 0.9482 0.7450; neighbours 5 N at 1.96–2.12 Å, 1 O at 2.10 Å
N ×1 at 0.4891 0.2624 0.5388; neighbours 4 Ti at 1.90–2.11 Å
N ×1 at 0.7334 0.7210 0.7734; neighbours 4 Ti at 1.98–2.06 Å
N ×1 at 0.9486 0.2261 0.4892; neighbours 4 Ti at 1.94–2.10 Å
N ×1 at 0.0085 0.5485 0.7739; neighbours 4 Ti at 1.97–2.06 Å
N ×1 at 0.5389 0.2761 0.0505; neighbours 4 Ti at 1.99–2.05 Å
N ×1 at 0.2229 0.7755 0.2332; neighbours 4 Ti at 1.92–2.08 Å
N ×1 at 0.4596 0.7250 0.9467; neighbours 4 Ti at 1.95–2.05 Å
N ×1 at 0.9605 0.0122 0.7354; neighbours 4 Ti at 1.96–2.07 Å
N ×1 at 0.7750 0.0478 0.0422; neighbours 4 Ti at 1.94–2.09 Å
N ×1 at 0.9927 0.4507 0.2256; neighbours 4 Ti at 1.98–2.05 Å
N ×1 at 0.0487 0.7742 0.5128; neighbours 4 Ti at 1.98–2.08 Å
N ×1 at 0.2355 0.4604 0.0081; neighbours 4 Ti at 1.97–2.01 Å
N ×1 at 0.4507 0.9651 0.7252; neighbours 4 Ti at 1.94–2.12 Å
N ×1 at 0.2633 0.2722 0.2243; neighbours 4 Ti at 1.95–2.05 Å
N ×1 at 0.5089 0.7310 0.4586; neighbours 4 Ti at 1.97–2.05 Å
N ×1 at 0.7266 0.7638 0.2732; neighbours 4 Ti at 1.94–2.07 Å
O ×1 at 0.2753 0.2339 0.7242; neighbours 4 Ti at 1.97–2.11 Å
O ×1 at 0.5442 0.0404 0.2711; neighbours 4 Ti at 2.01–2.11 Å
O ×1 at 0.7652 0.5369 0.9906; neighbours 4 Ti at 2.02–2.08 Å
O ×1 at 0.2248 0.9490 0.9580; neighbours 4 Ti at 1.96–2.16 Å
O ×1 at 0.0438 0.9924 0.2692; neighbours 4 Ti at 1.98–2.14 Å
O ×1 at 0.7729 0.2273 0.7641; neighbours 4 Ti at 1.99–2.13 Å
O ×1 at 0.2769 0.5075 0.5504; neighbours 4 Ti at 1.98–2.11 Å
O ×1 at 0.7258 0.4901 0.4510; neighbours 4 Ti at 2.03–2.08 Å
Volume 52.0 Å³ per formula unit, formation energy -1.952 eV/atom